## Relaxed crystal structures (computed, ±0.7 kcal/mol per atom)

### Bi8TiWBr2O16
Space group C2 (No. 5), 56 atoms in the conventional cell
Cell: a = 29.217 Å, b = 5.496 Å, c = 5.445 Å, β = 100.64 °
Ti ×2 at 0.0000 0.3910 0.5000
Bi ×4 at 0.1781 0.3882 0.6892
Bi ×4 at 0.3217 0.3827 0.8293
Bi ×4 at 0.0890 0.9473 0.5749
Bi ×4 at 0.4111 0.9329 0.8824
W ×2 at 0.0000 0.8747 0.0000
Br ×4 at 0.2498 0.8787 0.7481
O ×4 at 0.0648 0.3201 0.4864
O ×4 at 0.4355 0.3213 0.8600
O ×4 at 0.3598 0.1310 0.1022
O ×4 at 0.1394 0.1308 0.8851
O ×4 at 0.1417 0.6204 0.3898
O ×4 at 0.3585 0.6209 0.6072
O ×4 at 0.4891 0.5863 0.2348
O ×4 at 0.0112 0.5936 0.7671
Volume 429.6 Å³ per formula unit, formation energy -1035 kcal/mol

### BiW2Br8O2
Space group P-1 (No. 2), 26 atoms in the conventional cell
Cell: a = 7.537 Å, b = 8.591 Å, c = 10.600 Å, α = 91.22 °, β = 100.35 °, γ = 90.59 °
Bi ×2 at 0.6321 0.6809 0.4185
W ×2 at 0.7217 0.0880 0.8821
W ×2 at 0.7783 0.9155 0.1162
Br ×2 at 0.7082 0.3711 0.8175
Br ×2 at 0.6587 0.0339 0.6419
Br ×2 at 0.7800 0.2079 0.1056
Br ×2 at 0.7217 0.7933 0.8939
Br ×2 at 0.8374 0.9710 0.3563
Br ×2 at 0.7931 0.6280 0.1848
Br ×2 at 0.6034 0.3585 0.3952
Br ×2 at 0.9079 0.6517 0.6032
O ×2 at 0.4716 0.0862 0.8842
O ×2 at 0.0280 0.9140 0.1163
Volume 337.5 Å³ per formula unit, formation energy -287 kcal/mol